## Crystal structures (calculated, ±0.07 eV per atom)

U2Co2Al
Space group P4/mbm (No. 127), 10 atoms in the conventional cell
Cell: a = 7.075 Å, c = 3.434 Å
U ×4; neighbours 6 Co at 2.57–2.79 Å, 4 Al at 3.13 Å, 9 U at 3.43–4.90 Å
Al ×2; neighbours 4 Co at 2.76 Å, 8 U at 3.13 Å
Co ×4; neighbours 6 U at 2.57–2.79 Å, 3 Co at 2.69–3.43 Å, 2 Al at 2.76 Å
Volume 85.9 Å³ per formula unit, formation energy -1.42 eV per formula unit

AlMo4S8
Space group Cm (No. 8), 26 atoms in the conventional cell
Cell: a = 11.023 Å, b = 7.519 Å, c = 7.054 Å, β = 123.12 °
Al ×2; neighbours 5 S at 2.28–2.36 Å
Mo ×2; neighbours 6 S at 2.32–2.77 Å, 3 Mo at 2.87 Å
Mo ×2; neighbours 4 S at 2.24–2.47 Å, 3 Mo at 2.74–2.87 Å
Mo ×4; neighbours 5 S at 2.34–2.64 Å, 3 Mo at 2.74–2.89 Å
S ×2; neighbours 1 Mo at 2.24 Å, 1 Al at 2.31 Å
S ×2; neighbours 3 Mo at 2.32–2.36 Å
S ×4; neighbours 3 Mo at 2.31–2.41 Å
S ×2; neighbours 1 Al at 2.31 Å, 3 Mo at 2.47–2.64 Å
S ×2; neighbours 1 Al at 2.28 Å, 3 Mo at 2.53–2.77 Å
S ×4; neighbours 2 Mo at 2.34–2.44 Å, 1 Al at 2.36 Å
Volume 244.8 Å³ per formula unit, formation energy -6.72 eV per formula unit

Mg2LaLu
Space group Fm-3m (No. 225), 16 atoms in the conventional cell
Cell: a = 7.663 Å
La ×4; neighbours 8 Mg at 3.32 Å, 6 Lu at 3.83 Å
Lu ×4; neighbours 8 Mg at 3.32 Å, 6 La at 3.83 Å
Mg ×8; neighbours 4 Lu at 3.32 Å, 4 La at 3.32 Å
Volume 112.5 Å³ per formula unit, formation energy -0.42 eV per formula unit
Same arrangement of atoms: Li2HgSn, Mg2NdEr, NdTmZn2, Mg2LaPm

Nb2CrTc
Space group Fm-3m (No. 225), 16 atoms in the conventional cell
Cell: a = 6.268 Å
Nb ×8; neighbours 4 Tc at 2.71 Å, 4 Cr at 2.71 Å, 6 Nb at 3.13 Å
Cr ×4; neighbours 8 Nb at 2.71 Å, 6 Tc at 3.13 Å
Tc ×4; neighbours 8 Nb at 2.71 Å, 6 Cr at 3.13 Å
Volume 61.6 Å³ per formula unit, formation energy -0.76 eV per formula unit
Same arrangement of atoms: TcPdAl2, Ta2WOs, TiFe2As, LiPdAu2